## Mixtures of solids and their lowest-energy products at 0 K (calculated)

MoO2 + In2O3: no products of lower energy found

ErF3 + Ga: no products of lower energy found

---

8 WO3 + 6 Sn -> SnO2 + Sn5W8O22   -2.97 ± 0.7 eV
2 InI3 + 3 Sr -> 2 In + 3 SrI2   -13.02 ± 0.2 eV
AgCl + SiCl4: no products of lower energy found
Hg2Br2 + Zn -> 2 Hg + ZnBr2   -1.35 ± 0.1 eV
3 SiO2 + 4 Pm -> 3 Si + 2 Pm2O3   -9.36 ± 0.3 eV
TiSe2 + HgSe: no products of lower energy found

---

ZnI2 + PrI3: no products of lower energy found
GeBr4 + 2 Ba = Ge + 2 BaBr2   -275 ± 3 kcal/mol
BaTe + Ni: no products of lower energy found
CrI3 + EuI2: no products of lower energy found
Ac2O3 + Ga: no products of lower energy found
PuF4 + 4 K = Pu + 4 KF   -105 ± 4 kcal/mol
LuCl3 + EuCl2: no products of lower energy found
TcCl4 + OsCl4: no products of lower energy found
Ho2Se3 + Yb2Se3: no products of lower energy found
Al2Se3 + Li2Se = 2 LiAlSe2   -18 ± 6 kcal/mol